Relaxed crystal structures (calculated, ±0.05 eV/atom)

NbH12C4NO13
Space group P1 (No. 1), 62 atoms in the conventional cell
Cell: a = 7.681 Å, b = 8.043 Å, c = 12.192 Å, α = 89.50 °, β = 88.11 °, γ = 65.11 °
Nb: neighbours 5 to 6 O at 1.75–2.65 Å
H: neighbours 0 to 1 O at 0.97–1.01 Å, 0 to 1 C at 1.09 Å
C: neighbours 0 to 1 H at 1.09 Å, 1 to 2 O at 1.20–1.33 Å, 1 C at 1.53 Å
N: neighbours 2 O at 1.15–1.50 Å
O: neighbours 0 to 2 H at 0.97–1.01 Å, 0 to 1 Nb at 1.75–2.65 Å, 0 to 1 C at 1.20–1.33 Å, 0 to 1 N at 1.15–1.50 Å
Volume 341.4 Å³ per formula unit, formation energy -0.953 eV/atom

---

NbH14C4NO14
Space group P2_1/c (No. 14), 136 atoms in the conventional cell
Cell: a = 6.446 Å, b = 16.069 Å, c = 13.516 Å, β = 115.36 °
Nb ×4 at 0.9661 0.3925 0.7010
H ×4 at 0.6591 0.6620 0.5175
H ×4 at 0.3423 0.4108 0.5579
H ×4 at 0.2772 0.9732 0.5695
H ×4 at 0.7635 0.1087 0.5840
H ×4 at 0.2428 0.8779 0.5838
H ×4 at 0.3967 0.1769 0.6377
H ×4 at 0.8259 0.5512 0.6242
H ×4 at 0.9112 0.1831 0.6451
H ×4 at 0.3082 0.4991 0.6837
H ×4 at 0.5478 0.2639 0.6920
H ×4 at 0.3450 0.2344 0.7295
H ×4 at 0.4124 0.6786 0.7315
H ×4 at 0.5575 0.9333 0.7226
H ×4 at 0.0210 0.0598 0.7448
C ×4 at 0.1045 0.7046 0.5006
C ×4 at 0.1896 0.6160 0.5392
C ×4 at 0.7833 0.8946 0.5560
C ×4 at 0.7112 0.8128 0.5906
N ×4 at 0.4676 0.2135 0.7065
O ×4 at 0.7356 0.6103 0.5157
O ×4 at 0.5783 0.7648 0.5240
O ×4 at 0.2775 0.0875 0.5405
O ×4 at 0.8444 0.4343 0.5395
O ×4 at 0.1259 0.7609 0.5644
O ×4 at 0.3536 0.9193 0.5859
O ×4 at 0.9887 0.2903 0.6053
O ×4 at 0.2821 0.5979 0.6366
O ×4 at 0.9117 0.9393 0.6380
O ×4 at 0.8535 0.1301 0.6568
O ×4 at 0.3066 0.4412 0.7075
O ×4 at 0.8062 0.8030 0.6958
O ×4 at 0.7117 0.3566 0.6963
O ×4 at 0.8848 0.5213 0.6953
Volume 316.3 Å³ per formula unit, formation energy -1.237 eV/atom